## Relaxed crystal structures (calculated, from a machine-learned potential, ±0.05 eV per atom)

ZnSeO5
Space group P2_1/c (No. 14), 28 atoms in the conventional cell
Cell: a = 6.188 Å, b = 7.439 Å, c = 9.326 Å, β = 122.76 °
Zn ×4; neighbours 6 O at 2.00–2.28 Å
Se ×4; neighbours 4 O at 1.62–1.67 Å
O ×4; neighbours 1 Se at 1.62 Å, 1 Zn at 2.00 Å
O ×4; neighbours 1 Se at 1.67 Å, 2 Zn at 2.10 Å
O ×4; neighbours 1 Se at 1.63 Å, 1 Zn at 2.08 Å
O ×4; neighbours 1 Zn at 2.28 Å
O ×4; neighbours 1 Se at 1.62 Å, 1 Zn at 2.06 Å
Volume 90.2 Å³ per formula unit, formation energy −4.34 eV per formula unit

Ni3MnO4
Space group Pmmm (No. 47), 8 atoms in the conventional cell
Cell: a = 2.991 Å, b = 4.229 Å, c = 5.974 Å
Mn ×1; neighbours 6 O at 2.11–2.17 Å
Ni ×2; neighbours 6 O at 2.09–2.13 Å
Ni ×1; neighbours 6 O at 2.06–2.11 Å
O ×1; neighbours 6 Ni at 2.09–2.11 Å
O ×2; neighbours 4 Ni at 2.06–2.12 Å, 2 Mn at 2.17 Å
O ×1; neighbours 2 Mn at 2.11 Å, 4 Ni at 2.13 Å
Volume 75.6 Å³ per formula unit, formation energy −11.39 eV per formula unit

Li3FeSi2O7
Space group P6_3 (No. 173), 78 atoms in the conventional cell
Cell: a = 8.462 Å, c = 12.904 Å
Li ×6; neighbours 4 O at 1.88–2.12 Å
Li ×6; neighbours 4 O at 1.88–2.13 Å
Li ×2; neighbours 3 O at 1.85 Å
Li ×2; neighbours 6 O at 2.28 Å
Li ×2; neighbours 3 O at 1.96 Å
Fe ×2; neighbours 6 O at 1.99–2.12 Å
Fe ×2; neighbours 6 O at 2.01–2.03 Å
Fe ×2; neighbours 6 O at 2.01 Å
Si ×6; neighbours 4 O at 1.61–1.66 Å
Si ×6; neighbours 4 O at 1.61–1.66 Å
O ×6; neighbours 1 Si at 1.61 Å, 2 Li at 1.90–1.96 Å, 1 Fe at 2.12 Å
O ×6; neighbours 1 Si at 1.61 Å, 1 Li at 1.88 Å, 1 Fe at 1.99 Å
O ×6; neighbours 2 Si at 1.66 Å, 1 Li at 1.85 Å
O ×6; neighbours 1 Si at 1.62 Å, 2 Li at 2.00–2.12 Å, 1 Fe at 2.02 Å
O ×6; neighbours 1 Si at 1.62 Å, 2 Li at 2.00–2.13 Å, 1 Fe at 2.03 Å
O ×6; neighbours 1 Si at 1.61 Å, 2 Li at 1.90–2.28 Å, 1 Fe at 2.01 Å
O ×6; neighbours 1 Si at 1.61 Å, 2 Li at 1.88–2.28 Å, 1 Fe at 2.01 Å
Volume 133.4 Å³ per formula unit, formation energy −34.30 eV per formula unit
Same arrangement of atoms: Li3CrSi2O7

MoH36C12P4Cl2
Space group I-42m (No. 121), 110 atoms in the conventional cell
Cell: a = 9.415 Å, c = 11.937 Å
Mo ×2; neighbours 2 Cl at 2.46 Å, 4 P at 2.49 Å
P ×8; neighbours 3 C at 1.82 Å, 1 Mo at 2.49 Å
H ×16; neighbours 1 C at 1.09 Å
H ×16; neighbours 1 C at 1.09 Å
H ×16; neighbours 1 C at 1.09 Å
H ×16; neighbours 1 C at 1.09 Å
H ×8; neighbours 1 C at 1.09 Å
C ×16; neighbours 3 H at 1.09 Å, 1 P at 1.83 Å
C ×8; neighbours 3 H at 1.09 Å, 1 P at 1.82 Å
Cl ×4; neighbours 1 Mo at 2.46 Å
Volume 529.1 Å³ per formula unit, formation energy −13.92 eV per formula unit

Sc2Mo3Ge4
Space group Pnma (No. 62), 36 atoms in the conventional cell
Cell: a = 6.667 Å, b = 12.819 Å, c = 6.879 Å
Sc ×8; neighbours 7 Ge at 2.73–2.91 Å, 7 Mo at 3.15–3.77 Å, 4 Sc at 3.33–4.09 Å
Ge ×8; neighbours 4 Mo at 2.53–2.64 Å, 1 Ge at 2.68 Å, 4 Sc at 2.74–2.91 Å
Ge ×4; neighbours 6 Mo at 2.56–2.75 Å, 1 Ge at 2.65 Å, 2 Sc at 2.89 Å
Ge ×4; neighbours 4 Mo at 2.59–2.66 Å, 1 Ge at 2.65 Å, 4 Sc at 2.73–2.86 Å
Mo ×8; neighbours 6 Ge at 2.53–2.66 Å, 5 Mo at 2.95–3.57 Å, 5 Sc at 3.15–3.77 Å
Mo ×4; neighbours 6 Ge at 2.56–2.75 Å, 4 Mo at 2.95–3.05 Å, 4 Sc at 3.21–3.30 Å
Volume 147.0 Å³ per formula unit, formation energy −5.41 eV per formula unit

TbCrO5
Space group P2_1/c (No. 14), 56 atoms in the conventional cell
Cell: a = 7.884 Å, b = 11.487 Å, c = 10.590 Å, β = 131.52 °
Tb ×4; neighbours 8 O at 2.13–2.74 Å
Tb ×4; neighbours 8 O at 2.12–2.84 Å
Cr ×4; neighbours 4 O at 1.63–1.66 Å
Cr ×4; neighbours 4 O at 1.62–1.67 Å
O ×4; neighbours 1 Cr at 1.66 Å, 2 Tb at 2.31–2.84 Å
O ×4; neighbours 1 Cr at 1.63 Å, 1 Tb at 2.34 Å
O ×4; neighbours 1 Cr at 1.64 Å, 1 Tb at 2.21 Å
O ×4; neighbours 1 Cr at 1.65 Å, 1 Tb at 2.23 Å
O ×4; neighbours 1 Cr at 1.66 Å, 1 Tb at 2.24 Å
O ×4; neighbours 1 Cr at 1.67 Å, 2 Tb at 2.38–2.74 Å
O ×4; neighbours 1 Cr at 1.62 Å, 1 Tb at 2.34 Å
O ×4; neighbours 1 Cr at 1.64 Å, 1 Tb at 2.22 Å
O ×4; neighbours 3 Tb at 2.12–2.17 Å
O ×4; neighbours 3 Tb at 2.13–2.21 Å
Volume 89.8 Å³ per formula unit, formation energy −16.10 eV per formula unit